Crystal structures (computed, from a machine-learned potential, ±3 kJ/mol per atom)

K3BeCPO7
Space group P-1 (No. 2), 26 atoms in the conventional cell
Cell: a = 4.756 Å, b = 8.270 Å, c = 9.493 Å, α = 88.79 °, β = 87.14 °, γ = 88.28 °
K ×2; neighbours 6 O at 2.58–3.09 Å
K ×2; neighbours 8 O at 2.66–3.36 Å
K ×2; neighbours 10 O at 2.64–3.49 Å
Be ×2; neighbours 4 O at 1.59–1.67 Å
P ×2; neighbours 4 O at 1.51–1.55 Å
C ×2; neighbours 3 O at 1.27–1.31 Å
O ×2; neighbours 1 C at 1.29 Å, 5 K at 2.69–3.35 Å
O ×2; neighbours 1 C at 1.31 Å, 1 Be at 1.65 Å, 3 K at 2.68–3.49 Å
O ×2; neighbours 1 C at 1.27 Å, 4 K at 2.59–3.32 Å
O ×2; neighbours 1 P at 1.51 Å, 4 K at 2.58–2.90 Å
O ×2; neighbours 1 P at 1.55 Å, 1 Be at 1.67 Å, 3 K at 2.70–3.09 Å
O ×2; neighbours 1 P at 1.54 Å, 1 Be at 1.61 Å, 2 K at 2.64–2.78 Å
O ×2; neighbours 1 P at 1.54 Å, 1 Be at 1.59 Å, 3 K at 3.01–3.36 Å
Volume 186.3 Å³ per formula unit, formation energy -3026 kJ/mol

Li3BeCPO7
Space group P-1 (No. 2), 26 atoms in the conventional cell
Cell: a = 4.660 Å, b = 7.289 Å, c = 8.209 Å, α = 106.82 °, β = 91.46 °, γ = 104.63 °
Li ×2; neighbours 4 O at 1.89–1.97 Å
Li ×2; neighbours 5 O at 1.91–2.24 Å
Li ×2; neighbours 3 O at 1.90–2.00 Å
Be ×2; neighbours 4 O at 1.60–1.65 Å
P ×2; neighbours 4 O at 1.51–1.55 Å
C ×2; neighbours 3 O at 1.26–1.31 Å
O ×2; neighbours 1 C at 1.28 Å, 3 Li at 1.97–2.03 Å
O ×2; neighbours 1 C at 1.26 Å, 2 Li at 1.89 Å
O ×2; neighbours 1 C at 1.31 Å, 1 Be at 1.64 Å, 1 Li at 1.91 Å
O ×2; neighbours 1 P at 1.51 Å, 3 Li at 1.92–2.17 Å
O ×2; neighbours 1 P at 1.53 Å, 1 Be at 1.63 Å, 1 Li at 1.90 Å
O ×2; neighbours 1 P at 1.52 Å, 1 Be at 1.60 Å
O ×2; neighbours 1 P at 1.55 Å, 1 Be at 1.65 Å, 2 Li at 1.94–2.24 Å
Volume 128.4 Å³ per formula unit, formation energy -3108 kJ/mol